Relaxed crystal structures (computed, machine-learned potential, ±0.05 eV/atom)

### Li2FeVH2P2O10
Space group P-1 (No. 2), 18 atoms in the conventional cell
Cell: a = 5.103 Å, b = 5.316 Å, c = 7.282 Å, α = 106.23 °, β = 109.74 °, γ = 97.87 °
Li ×2 at 0.7470 0.3924 0.8236; neighbours 5 O at 1.96–2.12 Å
V ×1 at 0.0000 0.0000 0.5000; neighbours 6 O at 1.98–2.03 Å
Fe ×1 at 0.0000 0.0000 0.0000; neighbours 6 O at 1.95–2.05 Å
P ×2 at 0.6776 0.3639 0.2287; neighbours 4 O at 1.53 Å
H ×2 at 0.3611 0.0669 0.3451; neighbours 1 O at 0.98 Å
O ×2 at 0.8363 0.0461 0.7228; neighbours 1 H at 0.98 Å, 1 Li at 1.96 Å, 1 Fe at 2.01 Å, 1 V at 2.03 Å
O ×2 at 0.7367 0.2138 0.3831; neighbours 1 P at 1.53 Å, 1 V at 2.00 Å
O ×2 at 0.3104 0.3389 0.6632; neighbours 1 P at 1.54 Å, 1 V at 1.98 Å, 1 Li at 2.07 Å
O ×2 at 0.3673 0.2454 0.0657; neighbours 1 P at 1.53 Å, 1 Fe at 1.95 Å, 1 Li at 2.11 Å
O ×2 at 0.8873 0.3458 0.1180; neighbours 1 P at 1.54 Å, 2 Li at 2.01–2.12 Å, 1 Fe at 2.05 Å
Volume 172.6 Å³ per formula unit, formation energy -2.292 eV/atom

### TiPt8
Space group I4/mmm (No. 139), 18 atoms in the conventional cell
Cell: a = 8.283 Å, c = 3.888 Å
Ti ×2 at 0.0000 0.0000 0.0000; neighbours 12 Pt at 2.72 Å, 2 Ti at 3.89 Å
Pt ×8 at 0.6626 0.3374 0.0000; neighbours 10 Pt at 2.69–2.82 Å, 2 Ti at 2.72 Å
Pt ×8 at 0.8297 0.5000 0.5000; neighbours 1 Ti at 2.73 Å, 11 Pt at 2.74–2.82 Å
Volume 133.4 Å³ per formula unit, formation energy -0.439 eV/atom
Same arrangement of atoms: ZrPt8